Lowest-energy products of mixtures of solids, 0 K (computed, machine-learned potential)

BI3 + PtI4: no products of lower energy found
2 WO3 + 3 Hf = 2 W + 3 HfO2   -17.25 ± 0.2 eV

* * *

Tb2O3 + Na: no products of lower energy found
Tb2S3 + Rh2S3: no products of lower energy found
MgF2 + SbF3: no products of lower energy found

* * *

Yb2O3 + K: no products of lower energy found
19 Tl2O + 38 Rb -> 3 Rb2O + 2 Rb8Tl11 + 16 RbTlO   -35.34 ± 0.8 eV
BeI2 + EuI2: no products of lower energy found